## Solid-state reactions, energies at 0 K (computed, from a machine-learned potential)

6 AgF + Lu2Se3 -> 3 Ag2Se + 2 LuF3
Formation energies (eV): AgF -2.115; Lu2Se3 -10.598; Ag2Se -0.429; LuF3 -17.445.
ΔE = 3×(-0.429) + 2×(-17.445) − 6×(-2.115) − 1×(-10.598) ≈ -12.89 ± 0.5 eV

Li3N + AlBr3 -> 3 LiBr + AlN
Formation energies (eV): Li3N -1.74; AlBr3 -5.15; LiBr -3.57; AlN -3.26.
ΔE = 3×(-3.57) + 1×(-3.26) − 1×(-1.74) − 1×(-5.15) = -7.08 ± 0.3 eV

3 CdF2 + 2 ScCl3 -> 3 CdCl2 + 2 ScF3
Formation energies (eV): CdF2 -7.311; ScCl3 -9.856; CdCl2 -4.087; ScF3 -17.129.
ΔE = 3×(-4.087) + 2×(-17.129) − 3×(-7.311) − 2×(-9.856) ≈ -4.87 ± 0.12 eV

3 ZnO + Ga2Se3 -> 3 ZnSe + Ga2O3
Formation energies (eV): ZnO -3.652; Ga2Se3 -3.712; ZnSe -1.846; Ga2O3 -11.388.
ΔE = 3×(-1.846) + 1×(-11.388) − 3×(-3.652) − 1×(-3.712) ≈ -2.26 ± 0.3 eV

GaCl3 + LaI3 -> GaI3 + LaCl3
Formation energies (eV): GaCl3 -5.41; LaI3 -6.98; GaI3 -2.33; LaCl3 -11.15.
ΔE = 1×(-2.33) + 1×(-11.15) − 1×(-5.41) − 1×(-6.98) = -1.09 ± 0.06 eV

La2Se3 + 2 LuBr3 -> 2 LaBr3 + Lu2Se3
Formation energies (eV): La2Se3 -11.52; LuBr3 -7.96; LaBr3 -9.17; Lu2Se3 -10.60.
ΔE = 2×(-9.17) + 1×(-10.60) − 1×(-11.52) − 2×(-7.96) = -1.50 ± 0.4 eV


## Lowest-energy products of mixtures of solids, 0 K

2 AgF + Mg = 2 Ag + MgF2   -7.45 ± 0.1 eV
HfO2 + Bi: no products of lower energy found
NbBr5 + Os: no products of lower energy found
SmF3 + Cd: no products of lower energy found
CdI2 + AsI3: no products of lower energy found
3 MnO + 2 Pm = 3 Mn + Pm2O3   -6.76 ± 0.16 eV
CeBr3 + HoBr3: no products of lower energy found
PmI3 + RhI3: no products of lower energy found
Rh2Se3 + Nd2Se3: no products of lower energy found
GaF3 + CeF3: no products of lower energy found


3 AgF + Dy -> 3 Ag + DyF3   -11.27 ± 0.14 eV
PtTe2 + Er2Te3: no products of lower energy found


## Solid-state reactions, energies at 0 K

6 AgF + Al2Se3 -> 3 Ag2Se + 2 AlF3
Formation energies (kcal/mol): AgF -48.8; Al2Se3 -121.5; Ag2Se -9.9; AlF3 -362.1.
ΔE = 3×(-9.9) + 2×(-362.1) − 6×(-48.8) − 1×(-121.5) ≈ -340 ± 12 kcal/mol

AlCl3 + LaF3 -> AlF3 + LaCl3
Formation energies (kcal/mol): AlCl3 -170; LaF3 -412; AlF3 -362; LaCl3 -257.
ΔE = 1×(-362) + 1×(-257) − 1×(-170) − 1×(-412) = -37 ± 1.3 kcal/mol

3 SrF2 + Zn3N2 -> Sr3N2 + 3 ZnF2
Formation energies (kcal/mol): SrF2 -294.4; Zn3N2 -5.5; Sr3N2 -68.3; ZnF2 -184.6.
ΔE = 1×(-68.3) + 3×(-184.6) − 3×(-294.4) − 1×(-5.5) ≈ 267 ± 11 kcal/mol


## Crystal structures (±0.03 eV per atom)

### Ag3F
Space group P6_3/mmc (No. 194), 8 atoms in the conventional cell
Cell: a = 5.683 Å, c = 4.445 Å
Ag ×6 at 0.3364 0.1682 0.7500; neighbours 8 Ag at 2.77–2.87 Å
F ×2 at 0.6667 0.3333 0.2500
Volume 62.2 Å³ per formula unit, formation energy -1.10 eV per formula unit

---

### Ag2F5
Space group P-1 (No. 2), 28 atoms in the conventional cell
Cell: a = 4.900 Å, b = 7.283 Å, c = 11.027 Å, α = 90.21 °, β = 90.25 °, γ = 106.47 °
Ag ×1 at 0.5000 0.5000 0.0000; neighbours 6 F at 2.04–2.53 Å
Ag ×1 at 0.5000 0.0000 0.5000; neighbours 4 F at 2.02–2.18 Å
Ag ×2 at 0.0341 0.7246 0.2499; neighbours 6 F at 2.00–2.36 Å
Ag ×1 at 0.5000 0.0000 0.0000; neighbours 4 F at 1.90 Å
Ag ×1 at 0.5000 0.5000 0.5000; neighbours 6 F at 1.89–2.60 Å
Ag ×2 at 0.0439 0.2134 0.2289; neighbours 4 F at 1.88–1.93 Å
F ×2 at 0.4180 0.7150 0.5781; neighbours 2 Ag at 1.92–2.18 Å
F ×2 at 0.6627 0.2286 0.9105; neighbours 3 Ag at 1.91–2.53 Å
F ×2 at 0.4847 0.8398 0.8626; neighbours 1 Ag at 1.90 Å
F ×2 at 0.9457 0.9781 0.1396; neighbours 2 Ag at 1.91–2.35 Å
F ×2 at 0.6077 0.1283 0.6628; neighbours 2 Ag at 2.02 Å
F ×2 at 0.8195 0.6744 0.4281; neighbours 2 Ag at 1.89–2.21 Å
F ×2 at 0.8962 0.6426 0.9200; neighbours 2 Ag at 1.93–2.12 Å
F ×2 at 0.6883 0.5563 0.1667; neighbours 2 Ag at 2.00–2.04 Å
F ×2 at 0.1484 0.4483 0.3168; neighbours 3 Ag at 1.90–2.60 Å
F ×2 at 0.9791 0.0687 0.3726; neighbours 1 Ag at 1.88 Å
Volume 94.3 Å³ per formula unit, formation energy -7.06 eV per formula unit

---

### AgF
Space group Fm-3m (No. 225), 8 atoms in the conventional cell
Cell: a = 4.908 Å
Ag ×4 at 0.5000 0.5000 0.5000; neighbours 6 F at 2.45 Å
F ×4 at 0.0000 0.0000 0.0000; neighbours 6 Ag at 2.45 Å
Volume 29.5 Å³ per formula unit, formation energy -2.12 eV per formula unit
Same arrangement of atoms: NpS, ScN, GaN, PdN

---

### Li2AgFeF6
Space group Fm-3m (No. 225), 40 atoms in the conventional cell
Cell: a = 8.437 Å
Li ×8 at 0.7500 0.7500 0.2500
Fe ×4 at 0.5000 0.0000 0.5000; neighbours 6 F at 1.91 Å
Ag ×4 at 0.0000 0.5000 0.0000; neighbours 6 F at 2.31 Å
F ×24 at 0.5000 0.0000 0.7262; neighbours 1 Fe at 1.91 Å, 1 Ag at 2.31 Å
Volume 150.1 Å³ per formula unit, formation energy -21.81 eV per formula unit

---

### AgFe4Xe2PF6
Space group P1 (No. 1), 28 atoms in the conventional cell
Cell: a = 6.116 Å, b = 7.189 Å, c = 14.625 Å, α = 89.13 °, β = 79.39 °, γ = 83.65 °
Fe ×1 at 0.8883 0.8299 0.9196; neighbours 3 F at 1.91–2.19 Å, 1 P at 2.46 Å
Fe ×1 at 0.2201 0.1586 0.7722; neighbours 3 F at 1.85–1.89 Å
Fe ×1 at 0.2347 0.9126 0.1742; neighbours 4 F at 1.92–2.19 Å, 1 P at 2.53 Å
Fe ×1 at 0.6545 0.4087 0.8291; neighbours 3 F at 1.89–2.03 Å, 1 P at 2.46 Å
Fe ×1 at 0.7761 0.0625 0.1614; neighbours 3 F at 1.90–2.00 Å, 1 P at 2.54 Å
Fe ×1 at 0.3572 0.7440 0.9014; neighbours 4 F at 2.02–2.29 Å, 2 P at 2.53–2.67 Å
Fe ×1 at 0.2315 0.4207 0.1344; neighbours 3 F at 1.90–2.06 Å, 1 P at 2.60 Å
Fe ×1 at 0.6577 0.5727 0.1422; neighbours 4 F at 1.93–2.16 Å, 1 P at 2.49 Å
Ag ×1 at 0.3410 0.2177 0.9748; neighbours 2 P at 2.45–2.48 Å, 2 Ag at 2.91–3.24 Å
Ag ×1 at 0.8579 0.2548 0.9860; neighbours 2 P at 2.43 Å, 2 Ag at 2.91–3.24 Å
P ×1 at 0.0911 0.9776 0.0242; neighbours 2 Ag at 2.44 Å, 4 Fe at 2.46–2.67 Å
P ×1 at 0.5398 0.4931 0.9946; neighbours 2 Ag at 2.43–2.48 Å, 4 Fe at 2.46–2.60 Å
Xe ×1 at 0.8210 0.9157 0.6017
Xe ×1 at 0.9203 0.4743 0.3871
Xe ×1 at 0.3353 0.4737 0.5774
Xe ×1 at 0.4022 0.9625 0.3989
F ×1 at 0.1476 0.9162 0.8086; neighbours 3 Fe at 1.89–2.29 Å
F ×1 at 0.9457 0.9359 0.2536; neighbours 2 Fe at 1.92–2.00 Å
F ×1 at 0.5202 0.6270 0.7788; neighbours 2 Fe at 1.89–2.03 Å
F ×1 at 0.3398 0.6229 0.2083; neighbours 3 Fe at 2.00–2.19 Å
F ×1 at 0.6040 0.9129 0.8888; neighbours 2 Fe at 1.91–2.02 Å
F ×1 at 0.5040 0.2324 0.7598; neighbours 2 Fe at 1.85–2.03 Å
F ×1 at 0.9726 0.5979 0.1294; neighbours 2 Fe at 1.93 Å
F ×1 at 0.9449 0.2939 0.7629; neighbours 2 Fe at 1.88–1.96 Å
F ×1 at 0.7269 0.3174 0.1992; neighbours 2 Fe at 1.90–2.04 Å
F ×1 at 0.0899 0.6034 0.8968; neighbours 2 Fe at 1.92–2.03 Å
F ×1 at 0.2991 0.1878 0.1913; neighbours 2 Fe at 1.90–2.09 Å
F ×1 at 0.5765 0.8732 0.1434; neighbours 3 Fe at 1.98–2.16 Å
Volume 314.1 Å³ per formula unit, formation energy -18.31 eV per formula unit

---

### RbAgFeF6
Space group Pnma (No. 62), 36 atoms in the conventional cell
Cell: a = 7.058 Å, b = 7.479 Å, c = 10.254 Å
Rb ×4 at 0.0222 0.2500 0.1196; neighbours 10 F at 2.87–3.39 Å
Fe ×4 at 0.0000 0.0000 0.5000; neighbours 6 F at 1.90–1.94 Å
Ag ×4 at 0.1800 0.2500 0.7570; neighbours 6 F at 2.03–2.33 Å
F ×8 at 0.2607 0.0556 0.9253; neighbours 1 Fe at 1.90 Å, 1 Ag at 2.33 Å, 2 Rb at 2.99–3.07 Å
F ×4 at 0.5753 0.2500 0.9974; neighbours 2 Fe at 1.94 Å, 1 Rb at 3.39 Å
F ×8 at 0.1089 0.5232 0.6707; neighbours 1 Fe at 1.92 Å, 1 Ag at 2.28 Å, 2 Rb at 2.89–3.15 Å
F ×4 at 0.4247 0.2500 0.6524; neighbours 2 Ag at 2.03 Å, 1 Rb at 2.87 Å
Volume 135.3 Å³ per formula unit, formation energy -20.20 eV per formula unit

---

### AgFe4XeF5
Space group P-1 (No. 2), 22 atoms in the conventional cell
Cell: a = 5.980 Å, b = 7.912 Å, c = 8.445 Å, α = 89.24 °, β = 70.88 °, γ = 82.87 °
Fe ×2 at 0.6968 0.3986 0.6459; neighbours 4 F at 2.03–2.14 Å, 3 Fe at 2.50–2.62 Å
Fe ×2 at 0.7923 0.0698 0.5808; neighbours 2 F at 2.03–2.05 Å, 4 Fe at 2.45–2.62 Å
Fe ×2 at 0.3773 0.7383 0.6070; neighbours 3 F at 2.00–2.20 Å, 3 Fe at 2.53–2.59 Å
Fe ×2 at 0.9599 0.7311 0.5980; neighbours 3 F at 2.00–2.23 Å, 3 Fe at 2.45–2.53 Å
Ag ×1 at 0.5000 0.0000 0.0000; neighbours 4 F at 2.34–2.56 Å
Ag ×1 at 0.0000 0.5000 0.0000; neighbours 4 F at 2.43–2.53 Å
Xe ×2 at 0.1360 0.1657 0.8614
F ×2 at 0.3765 0.5486 0.7652; neighbours 2 Fe at 2.00–2.07 Å, 1 Ag at 2.53 Å
F ×2 at 0.8603 0.5464 0.7610; neighbours 2 Fe at 2.00–2.05 Å, 1 Ag at 2.43 Å
F ×2 at 0.6016 0.8835 0.7002; neighbours 3 Fe at 2.03–2.23 Å, 1 Ag at 2.56 Å
F ×2 at 0.6632 0.2030 0.8061; neighbours 2 Fe at 2.03–2.05 Å, 1 Ag at 2.34 Å
F ×2 at 0.2745 0.3757 0.4973; neighbours 3 Fe at 2.07–2.14 Å
Volume 187.2 Å³ per formula unit, formation energy -11.93 eV per formula unit

---

### K2AgGaF6
Space group Fm-3m (No. 225), 40 atoms in the conventional cell
Cell: a = 8.469 Å
K ×8 at 0.7500 0.2500 0.7500; neighbours 12 F at 3.00 Å
Ga ×4 at 0.5000 0.5000 0.0000; neighbours 6 F at 1.88 Å
Ag ×4 at 0.5000 0.0000 0.0000; neighbours 6 F at 2.36 Å
F ×24 at 0.5000 0.5000 0.2215; neighbours 1 Ga at 1.88 Å, 1 Ag at 2.36 Å, 4 K at 3.00 Å
Volume 151.8 Å³ per formula unit, formation energy -26.80 eV per formula unit
Same arrangement of atoms: K2HgScBr6, Sr2TbGeO6, Ba2TmNbO6, Ba2SmMoO6


LiAg2F4
Space group P2_1/c (No. 14), 28 atoms in the conventional cell
Cell: a = 5.987 Å, b = 9.450 Å, c = 7.686 Å, β = 119.78 °
Li ×4 at 0.6609 0.8474 0.9924; neighbours 4 F at 1.83–1.93 Å
Ag ×4 at 0.2816 0.9904 0.5325; neighbours 4 F at 2.35–2.51 Å
Ag ×4 at 0.0783 0.6493 0.4054; neighbours 6 F at 2.06–2.61 Å
F ×4 at 0.2655 0.4570 0.6856; neighbours 1 Li at 1.93 Å, 3 Ag at 2.08–2.61 Å
F ×4 at 0.5954 0.2647 0.0208; neighbours 1 Li at 1.83 Å, 2 Ag at 2.06–2.36 Å
F ×4 at 0.7813 0.9829 0.1913; neighbours 1 Li at 1.84 Å, 2 Ag at 2.09–2.35 Å
F ×4 at 0.0717 0.2162 0.4618; neighbours 1 Li at 1.91 Å, 3 Ag at 2.09–2.58 Å
Volume 94.4 Å³ per formula unit, formation energy -11.63 eV per formula unit

Li2AgF3
Space group Pnma (No. 62), 24 atoms in the conventional cell
Cell: a = 12.322 Å, b = 2.895 Å, c = 7.315 Å
Li ×4 at 0.0175 0.7500 0.8564; neighbours 5 F at 1.90–2.18 Å
Li ×4 at 0.0832 0.2500 0.5277; neighbours 5 F at 1.84–2.05 Å
Ag ×4 at 0.2372 0.7500 0.3167; neighbours 5 F at 2.34–2.45 Å
F ×4 at 0.0441 0.7500 0.3402; neighbours 5 Li at 1.84–2.18 Å, 1 Ag at 2.39 Å
F ×4 at 0.0940 0.2500 0.9645; neighbours 3 Li at 1.90 Å, 1 Ag at 2.34 Å
F ×4 at 0.1610 0.7500 0.6257; neighbours 2 Li at 1.88 Å, 3 Ag at 2.37–2.45 Å
Volume 65.2 Å³ per formula unit, formation energy -14.30 eV per formula unit

LiAgF4
Space group P-1 (No. 2), 24 atoms in the conventional cell
Cell: a = 5.376 Å, b = 7.341 Å, c = 7.861 Å, α = 94.38 °, β = 102.87 °, γ = 90.40 °
Li ×2 at 0.7050 0.4385 0.1339; neighbours 5 F at 1.89–2.03 Å
Li ×2 at 0.7712 0.9796 0.3570; neighbours 5 F at 1.91–2.04 Å
Ag ×2 at 0.8044 0.8106 0.9112; neighbours 4 F at 1.89–1.91 Å
Ag ×2 at 0.7191 0.3479 0.6213; neighbours 4 F at 1.88–1.90 Å
F ×2 at 0.0075 0.0315 0.1955; neighbours 1 Ag at 1.89 Å, 1 Li at 2.04 Å
F ×2 at 0.8888 0.3031 0.9841; neighbours 1 Ag at 1.90 Å, 1 Li at 1.92 Å
F ×2 at 0.9987 0.5165 0.6863; neighbours 1 Li at 1.89 Å, 1 Ag at 1.89 Å
F ×2 at 0.6196 0.6621 0.0325; neighbours 2 Li at 1.89–2.03 Å, 1 Ag at 1.91 Å
F ×2 at 0.9208 0.1674 0.5333; neighbours 1 Ag at 1.90 Å, 2 Li at 1.91–2.04 Å
F ×2 at 0.5659 0.8133 0.4459; neighbours 1 Ag at 1.88 Å, 1 Li at 1.91 Å
F ×2 at 0.4883 0.4664 0.3050; neighbours 1 Ag at 1.90 Å, 1 Li at 1.97 Å
F ×2 at 0.5069 0.0807 0.1874; neighbours 1 Ag at 1.89 Å, 1 Li at 1.92 Å
Volume 75.4 Å³ per formula unit, formation energy -10.23 eV per formula unit

LiAgF2
Space group Pnma (No. 62), 16 atoms in the conventional cell
Cell: a = 11.243 Å, b = 2.884 Å, c = 5.747 Å
Li ×4 at 0.6005 0.2500 0.0308; neighbours 5 F at 1.92–2.00 Å
Ag ×4 at 0.1306 0.7500 0.9527; neighbours 6 F at 2.32–2.61 Å
F ×4 at 0.4822 0.2500 0.7899; neighbours 3 Li at 1.92–2.00 Å, 3 Ag at 2.32–2.61 Å
F ×4 at 0.7038 0.7500 0.9294; neighbours 2 Li at 1.94 Å, 3 Ag at 2.35–2.45 Å
Volume 46.6 Å³ per formula unit, formation energy -8.28 eV per formula unit